## Relaxed crystal structure (computed, machine-learned potential, ±1.2 kcal/mol per atom)

CoH2O2
Space group P-3m1 (No. 164), 5 atoms in the conventional cell
Cell: a = 3.174 Å, c = 4.555 Å
Co ×1 at 0.0000 0.0000 0.0000; neighbours 6 O at 2.10 Å
H ×2 at 0.6667 0.3333 0.5629; neighbours 1 O at 0.96 Å
O ×2 at 0.6667 0.3333 0.7740; neighbours 1 H at 0.96 Å, 3 Co at 2.10 Å
Volume 39.8 Å³ per formula unit, formation energy -136 kcal/mol